Crystal structures (computed, from a machine-learned potential, ±0.7 kcal/mol per atom)

MgSbAs2SeO7
Space group I4_1/a (No. 88), 192 atoms in the conventional cell, origin choice 2
Cell: a = 16.933 Å, c = 10.033 Å
Mg ×16 at 0.8411 0.9706 0.0418; neighbours 6 O at 2.00–2.45 Å
Sb ×16 at 0.1649 0.0663 0.4599; neighbours 4 O at 1.97–2.40 Å
As ×16 at 0.1386 0.1924 0.7811; neighbours 3 O at 1.68–1.97 Å
As ×16 at 0.9094 0.8387 0.8120; neighbours 3 O at 1.74–1.81 Å
Se ×16 at 0.9907 0.0091 0.7557; neighbours 3 O at 1.79–1.97 Å
O ×16 at 0.3788 0.0782 0.3475; neighbours 1 As at 1.74 Å, 2 Mg at 2.20–2.23 Å
O ×16 at 0.9826 0.3496 0.0574; neighbours 2 As at 1.80 Å
O ×16 at 0.2735 0.8482 0.8701; neighbours 1 Se at 1.97 Å, 1 Sb at 2.00 Å, 1 Mg at 2.12 Å
O ×16 at 0.6305 0.0939 0.7023; neighbours 1 As at 1.68 Å, 1 Mg at 2.00 Å
O ×16 at 0.1781 0.1814 0.5970; neighbours 1 Se at 1.79 Å, 1 As at 1.97 Å, 1 Sb at 2.40 Å
O ×16 at 0.2249 0.0013 0.3217; neighbours 2 Sb at 1.97–2.04 Å, 2 Mg at 2.11–2.45 Å
O ×16 at 0.2664 0.7992 0.3552; neighbours 1 As at 1.78 Å, 1 Se at 1.86 Å
Volume 179.8 Å³ per formula unit, formation energy -382 kcal/mol

---

MgPbCrO3
Space group Pm (No. 6), 6 atoms in the conventional cell
Cell: a = 4.007 Å, b = 3.760 Å, c = 5.834 Å, β = 99.08 °
Mg ×1 at 0.8025 0.5000 0.6006; neighbours 5 O at 1.99–2.06 Å
Cr ×1 at 0.2618 0.0000 0.4516; neighbours 4 O at 1.93–2.01 Å
Pb ×1 at 0.5506 0.0000 0.0190; neighbours 3 O at 2.28–2.57 Å
O ×1 at 0.8378 0.5000 0.9455; neighbours 1 Mg at 1.99 Å, 2 Pb at 2.28 Å
O ×1 at 0.7656 0.0000 0.4581; neighbours 2 Cr at 1.99–2.01 Å, 2 Mg at 2.05 Å, 1 Pb at 2.57 Å
O ×1 at 0.2818 0.5000 0.5253; neighbours 2 Cr at 1.93 Å, 2 Mg at 2.04–2.06 Å
Volume 86.8 Å³ per formula unit, formation energy -251 kcal/mol

---

Mn2Fe3WP6O24
Space group R3 (No. 146), 108 atoms in the conventional cell
Cell: a = 8.565 Å, c = 20.849 Å
Mn ×3 at 0.6667 0.3333 0.3366; neighbours 6 O at 2.17–2.30 Å
Mn ×3 at 0.6667 0.3333 0.8343; neighbours 6 O at 2.20 Å
Fe ×3 at 0.6667 0.3333 0.6887; neighbours 6 O at 1.93–2.08 Å
Fe ×3 at 0.6667 0.3333 0.4791; neighbours 6 O at 1.91–2.07 Å
Fe ×3 at 0.6667 0.3333 0.9779; neighbours 6 O at 1.92–2.05 Å
P ×9 at 0.2975 0.0012 0.7481; neighbours 4 O at 1.50–1.58 Å
P ×9 at 0.3372 0.3775 0.9164; neighbours 4 O at 1.50–1.59 Å
W ×3 at 0.6667 0.3333 0.1892; neighbours 6 O at 1.90–2.00 Å
O ×9 at 0.4752 0.1361 0.0234; neighbours 1 P at 1.50 Å, 1 Fe at 1.92 Å
O ×9 at 0.3154 0.8330 0.7447; neighbours 1 P at 1.52 Å, 1 Fe at 2.07 Å, 1 Mn at 2.17 Å
O ×9 at 0.8548 0.3271 0.1434; neighbours 1 P at 1.58 Å, 1 W at 1.90 Å
O ×9 at 0.4802 0.1704 0.7576; neighbours 1 P at 1.52 Å, 1 Fe at 2.08 Å, 1 Mn at 2.20 Å
O ×9 at 0.3280 0.4686 0.8561; neighbours 1 P at 1.50 Å, 1 Fe at 1.91 Å
O ×9 at 0.1667 0.1806 0.9195; neighbours 1 P at 1.59 Å, 1 W at 2.00 Å, 1 Mn at 2.30 Å
O ×9 at 0.5011 0.3521 0.9115; neighbours 1 P at 1.53 Å, 1 Fe at 2.05 Å, 1 Mn at 2.20 Å
O ×9 at 0.4733 0.3406 0.6440; neighbours 1 P at 1.51 Å, 1 Fe at 1.93 Å
Volume 441.6 Å³ per formula unit, formation energy -1916 kcal/mol